# Relaxed crystal structures (calculated, machine-learned potential, ±0.05 eV per atom)

Ce3Sn5
Space group Cmcm (No. 63), 32 atoms in the conventional cell
Cell: a = 10.200 Å, b = 8.156 Å, c = 10.472 Å
Ce ×4 at 0.5000 0.3646 0.2500
Ce ×8 at 0.2016 0.5000 0.0000
Sn ×4 at 0.5000 0.9764 0.2500
Sn ×8 at 0.5000 0.6807 0.4524
Sn ×8 at 0.7101 0.7152 0.2500
Volume 217.8 Å³ per formula unit, formation energy -6.51 eV per formula unit

K3VCO8
Space group Cm (No. 8), 26 atoms in the conventional cell
Cell: a = 8.796 Å, b = 9.195 Å, c = 5.506 Å, β = 122.54 °
K ×2 at 0.5922 0.0000 0.0820
K ×4 at 0.6365 0.7181 0.6406
V ×2 at 0.0005 0.0000 0.0017
C ×2 at 0.3413 0.0000 0.3503
O ×2 at 0.2503 0.0000 0.0667
O ×2 at 0.8915 0.0000 0.6530
O ×4 at 0.3871 0.6400 0.0973
O ×4 at 0.5237 0.2914 0.0624
O ×2 at 0.5104 0.0000 0.4984
O ×2 at 0.2429 0.0000 0.4578
Volume 187.7 Å³ per formula unit, formation energy -23.71 eV per formula unit

NSF3
Space group Pnma (No. 62), 20 atoms in the conventional cell
Cell: a = 7.096 Å, b = 6.060 Å, c = 6.851 Å
S ×4 at 0.1663 0.2500 0.5018
N ×4 at 0.5225 0.2500 0.1407
F ×8 at 0.3123 0.0639 0.5174
F ×4 at 0.1209 0.2500 0.7219
Volume 73.7 Å³ per formula unit, formation energy -4.15 eV per formula unit

Fe5O2F8
Space group P1 (No. 1), 30 atoms in the conventional cell
Cell: a = 4.691 Å, b = 7.857 Å, c = 9.900 Å, α = 71.41 °, β = 88.72 °, γ = 89.48 °
Fe ×1 at 0.5170 0.7020 0.8851
Fe ×1 at 0.4546 0.9092 0.2964
Fe ×1 at 0.5044 0.1034 0.6998
Fe ×1 at 0.4955 0.3007 0.1093
Fe ×1 at 0.4836 0.4941 0.5113
Fe ×1 at 0.0215 0.3874 0.7918
Fe ×1 at 0.9629 0.8102 0.6084
Fe ×1 at 0.0204 0.1990 0.3883
Fe ×1 at 0.0101 0.6146 0.2021
Fe ×1 at 0.0198 0.9880 0.0157
O ×1 at 0.2047 0.8449 0.1744
O ×1 at 0.3208 0.3196 0.6825
O ×1 at 0.3194 0.1348 0.2806
O ×1 at 0.6885 0.8748 0.7153
F ×1 at 0.1934 0.2231 0.9850
F ×1 at 0.1988 0.0280 0.5842
F ×1 at 0.1962 0.4450 0.3785
F ×1 at 0.1839 0.6474 0.7680
F ×1 at 0.2880 0.9471 0.8742
F ×1 at 0.3076 0.5517 0.0626
F ×1 at 0.2813 0.7526 0.4816
F ×1 at 0.7182 0.2449 0.5219
F ×1 at 0.6740 0.6696 0.3288
F ×1 at 0.7110 0.0502 0.1263
F ×1 at 0.7059 0.4458 0.9192
F ×1 at 0.8076 0.5730 0.6172
F ×1 at 0.7964 0.9458 0.4217
F ×1 at 0.7990 0.1383 0.8370
F ×1 at 0.8039 0.7723 0.0161
F ×1 at 0.8116 0.3825 0.2165
Volume 172.9 Å³ per formula unit, formation energy -34.18 eV per formula unit

MoSb2S
Space group P-1 (No. 2), 16 atoms in the conventional cell
Cell: a = 6.378 Å, b = 6.500 Å, c = 9.131 Å, α = 94.89 °, β = 100.05 °, γ = 90.00 °
Sb ×2 at 0.0306 0.7897 0.0349
Sb ×2 at 0.4869 0.7896 0.0347
Sb ×2 at 0.0858 0.9220 0.3439
Sb ×2 at 0.4138 0.0785 0.6563
Mo ×2 at 0.1217 0.3275 0.4870
Mo ×2 at 0.3783 0.6732 0.5135
S ×2 at 0.6732 0.5832 0.6923
S ×2 at 0.1730 0.5841 0.6926
Volume 92.8 Å³ per formula unit, formation energy -1.60 eV per formula unit

KCoN6O8
Space group P2_12_12_1 (No. 19), 64 atoms in the conventional cell
Cell: a = 6.135 Å, b = 11.475 Å, c = 13.525 Å
K ×4 at 0.8835 0.7045 0.1123
Co ×4 at 0.6161 0.0832 0.1672
N ×4 at 0.7629 0.9711 0.2576
N ×4 at 0.5468 0.9565 0.0715
N ×4 at 0.3517 0.1551 0.1329
N ×4 at 0.6599 0.2021 0.2699
N ×4 at 0.3772 0.9325 0.4023
N ×4 at 0.8190 0.1260 0.1020
O ×4 at 0.8920 0.0059 0.3194
O ×4 at 0.7127 0.8685 0.2479
O ×4 at 0.3546 0.9383 0.0517
O ×4 at 0.6936 0.8981 0.0337
O ×4 at 0.2870 0.2203 0.0710
O ×4 at 0.2475 0.1052 0.1991
O ×4 at 0.7990 0.2777 0.2621
O ×4 at 0.5506 0.1886 0.3452
Volume 238.1 Å³ per formula unit, formation energy 2.53 eV per formula unit